## Crystal structure (calculated, ±1.2 kcal/mol per atom)

### H4N6S4O
Space group C2/m (No. 12), 60 atoms in the conventional cell
Cell: a = 17.676 Å, b = 6.166 Å, c = 7.022 Å, β = 107.18 °
H ×4 at 0.2962 0.5000 0.5897; neighbours 1 N at 1.02 Å
H ×8 at 0.3680 0.3665 0.7577; neighbours 1 N at 1.03 Å
H ×4 at 0.3871 0.5000 0.5660; neighbours 1 N at 1.02 Å
S ×4 at 0.1471 0.5000 0.6266; neighbours 1 O at 1.44 Å, 3 N at 1.58 Å
S ×8 at 0.0500 0.2890 0.7875; neighbours 2 N at 1.60–1.63 Å
S ×4 at 0.1797 0.5000 0.0293; neighbours 3 N at 1.64–1.66 Å
N ×8 at 0.0903 0.2944 0.6064; neighbours 2 S at 1.60–1.63 Å
N ×8 at 0.1156 0.2967 0.0009; neighbours 2 S at 1.60–1.66 Å
N ×4 at 0.2135 0.5000 0.8353; neighbours 2 S at 1.58–1.64 Å
N ×4 at 0.3553 0.5000 0.6658; neighbours 4 H at 1.02 Å
O ×4 at 0.1843 0.5000 0.4701; neighbours 1 S at 1.44 Å
Volume 182.8 Å³ per formula unit, formation energy 56 kcal/mol